# Relaxed crystal structures (computed, from a machine-learned potential, ±0.03 eV/atom)

### Pr2Fe2S2O3
Space group I4/mmm (No. 139), 18 atoms in the conventional cell
Cell: a = 3.977 Å, c = 17.465 Å
Pr ×4 at 0.5000 0.5000 0.8187; neighbours 5 O at 2.32–3.17 Å, 4 S at 3.18 Å
Fe ×4 at 0.0000 0.5000 0.0000; neighbours 2 O at 1.99 Å, 4 S at 2.60 Å
S ×4 at 0.0000 0.0000 0.9039; neighbours 4 Fe at 2.60 Å, 4 Pr at 3.18 Å
O ×4 at 0.0000 0.5000 0.7500; neighbours 4 Pr at 2.32 Å
O ×2 at 0.5000 0.5000 0.0000; neighbours 4 Fe at 1.99 Å, 2 Pr at 3.17 Å
Volume 138.1 Å³ per formula unit, formation energy -2.354 eV/atom
Same arrangement of atoms: Ce2Fe2S2O3

### Pr3Sc2Fe3O12
Space group Ia-3d (No. 230), 160 atoms in the conventional cell
Cell: a = 12.748 Å
Pr ×24 at 0.6250 0.5000 0.7500; neighbours 8 O at 2.43–2.53 Å
Sc ×16 at 0.5000 0.5000 0.5000; neighbours 6 O at 2.10 Å
Fe ×24 at 0.3750 0.0000 0.2500; neighbours 4 O at 1.88 Å
O ×96 at 0.5974 0.6942 0.7791; neighbours 1 Fe at 1.88 Å, 1 Sc at 2.10 Å, 2 Pr at 2.43–2.53 Å
Volume 258.9 Å³ per formula unit, formation energy -3.112 eV/atom
Same arrangement of atoms: Ca3Rh2Ge3O12, Co3Y2Si3O12, Mg3Ga2Ge3O12, Na3Li3Rh2F12